## Relaxed crystal structures (calculated, ±1.2 kcal/mol per atom)

### Ba6Cu12Pr2YO24
Space group P-1 (No. 2), 45 atoms in the conventional cell
Cell: a = 5.464 Å, b = 8.632 Å, c = 13.709 Å, α = 93.63 °, β = 95.74 °, γ = 108.26 °
Ba ×2 at 0.5900 0.5451 0.2704; neighbours 10 O at 2.75–2.97 Å
Ba ×2 at 0.2574 0.8788 0.2723; neighbours 10 O at 2.74–2.98 Å
Ba ×2 at 0.9242 0.2120 0.2722; neighbours 10 O at 2.74–2.98 Å
Pr ×2 at 0.8339 0.1680 1.0000; neighbours 8 O at 2.43–2.46 Å
Y ×1 at 0.5000 0.5000 0.0000; neighbours 8 O at 2.39 Å
Cu ×2 at 0.8582 0.4289 0.5739; neighbours 4 O at 1.83–1.94 Å
Cu ×2 at 0.5242 0.7620 0.5736; neighbours 4 O at 1.83–1.94 Å
Cu ×2 at 0.1913 0.0959 0.5737; neighbours 4 O at 1.83–1.94 Å
Cu ×2 at 0.9582 0.4791 0.8744; neighbours 5 O at 1.94–2.25 Å
Cu ×2 at 0.6239 0.8111 0.8733; neighbours 5 O at 1.94–2.24 Å
Cu ×2 at 0.2917 0.1466 0.8733; neighbours 5 O at 1.94–2.24 Å
O ×2 at 0.8126 0.4058 0.4361; neighbours 3 Cu at 1.87–1.94 Å, 2 Ba at 2.94–2.97 Å
O ×2 at 0.4777 0.7393 0.4358; neighbours 3 Cu at 1.87–1.94 Å, 2 Ba at 2.94–2.96 Å
O ×2 at 0.1456 0.0729 0.4357; neighbours 3 Cu at 1.87–1.94 Å, 2 Ba at 2.94 Å
O ×2 at 0.9031 0.4515 0.7086; neighbours 2 Cu at 1.83–2.25 Å, 4 Ba at 2.74 Å
O ×2 at 0.5691 0.7845 0.7083; neighbours 2 Cu at 1.83–2.24 Å, 4 Ba at 2.74 Å
O ×2 at 0.2362 0.1182 0.7084; neighbours 2 Cu at 1.83–2.24 Å, 4 Ba at 2.74 Å
O ×2 at 0.6998 0.3542 0.1070; neighbours 2 Cu at 1.95 Å, 1 Y at 2.39 Å, 1 Pr at 2.43 Å, 2 Ba at 2.92–2.98 Å
O ×2 at 0.3715 0.6815 0.1070; neighbours 2 Cu at 1.95 Å, 1 Y at 2.39 Å, 1 Pr at 2.43 Å, 2 Ba at 2.92–2.98 Å
O ×2 at 0.0368 0.0184 0.1103; neighbours 2 Cu at 1.95 Å, 2 Pr at 2.45 Å, 2 Ba at 2.92 Å
O ×2 at 0.7921 0.6458 0.8926; neighbours 2 Cu at 1.94 Å, 1 Y at 2.40 Å, 1 Pr at 2.44 Å, 2 Ba at 2.92–2.98 Å
O ×2 at 0.4631 0.9815 0.8892; neighbours 2 Cu at 1.95 Å, 2 Pr at 2.46 Å, 2 Ba at 2.92 Å
O ×2 at 0.1363 0.3184 0.8927; neighbours 2 Cu at 1.94 Å, 1 Y at 2.40 Å, 1 Pr at 2.44 Å, 2 Ba at 2.92–2.98 Å
Volume 607.9 Å³ per formula unit, formation energy -2002 kcal/mol

### Na3Zn2Hf2P3S3O24
Space group P1 (No. 1), 111 atoms in the conventional cell
Cell: a = 8.752 Å, b = 8.758 Å, c = 22.048 Å, α = 90.10 °, β = 90.03 °, γ = 119.93 °
Na: neighbours 6 to 8 O at 2.28–3.04 Å
Hf: neighbours 6 O at 1.97–2.20 Å
Zn: neighbours 5 to 6 O at 1.93–2.32 Å
P: neighbours 4 O at 1.49–1.56 Å
S: neighbours 4 O at 1.44–1.50 Å
O: neighbours 0 to 1 P at 1.49–1.56 Å, 0 to 1 Zn at 1.93–2.32 Å, 0 to 2 Na at 2.28–3.04 Å, 0 to 1 Hf at 1.97–2.20 Å, 0 to 1 S at 1.44–1.50 Å
Volume 488.3 Å³ per formula unit, formation energy -2066 kcal/mol

### NiH3
Space group P2_1/m (No. 11), 8 atoms in the conventional cell
Cell: a = 4.380 Å, b = 2.483 Å, c = 4.744 Å, β = 93.26 °
Ni ×2 at 0.2674 0.2500 0.1013; neighbours 8 H at 1.68–2.30 Å
H ×2 at 0.0853 0.7500 0.2776; neighbours 3 Ni at 1.72–2.30 Å
H ×2 at 0.3383 0.7500 0.8761; neighbours 3 Ni at 1.68–1.72 Å
H ×2 at 0.2815 0.7500 0.3601; neighbours 2 Ni at 1.74 Å
Volume 25.8 Å³ per formula unit, formation energy 22 kcal/mol

Cu2O3
Space group Ia-3 (No. 206), 80 atoms in the conventional cell
Cell: a = 9.213 Å
Cu ×8 at 0.0000 0.5000 0.5000; neighbours 6 O at 1.96 Å
Cu ×24 at 0.0000 0.2500 0.2845; neighbours 6 O at 1.86–2.22 Å
O ×48 at 0.8506 0.5835 0.1256; neighbours 4 Cu at 1.86–2.22 Å
Volume 48.9 Å³ per formula unit, formation energy -52 kcal/mol
Same arrangement of atoms: Eu2O3, U2N3, Ca3N2, Mg3N2

Na2Mg4SiGe4S11O48
Space group P1 (No. 1), 210 atoms in the conventional cell
Cell: a = 8.129 Å, b = 14.088 Å, c = 22.002 Å, α = 89.85 °, β = 89.63 °, γ = 90.00 °
Na: neighbours 6 to 8 O at 2.25–2.93 Å
Mg: neighbours 6 O at 1.91–2.14 Å
Si: neighbours 4 O at 1.56–1.67 Å
Ge: neighbours 6 O at 1.70–2.03 Å
S: neighbours 4 O at 1.42–1.54 Å
O: neighbours 0 to 1 S at 1.42–1.54 Å, 0 to 1 Mg at 1.91–2.14 Å, 0 to 1 Ge at 1.70–2.03 Å, 0 to 1 Si at 1.56–1.67 Å, 0 to 2 Na at 2.25–2.93 Å
Volume 839.9 Å³ per formula unit, formation energy -3068 kcal/mol

AgHgSI
Space group P2_12_12_1 (No. 19), 16 atoms in the conventional cell
Cell: a = 7.033 Å, b = 7.679 Å, c = 8.424 Å
Ag ×4 at 0.6077 0.6747 0.9006; neighbours 2 S at 2.57–2.63 Å, 2 I at 2.75–2.89 Å
Hg ×4 at 0.7500 0.7714 0.4840; neighbours 2 S at 2.35 Å, 3 I at 3.39–3.66 Å
S ×4 at 0.5027 0.8608 0.6537; neighbours 2 Hg at 2.35 Å, 2 Ag at 2.57–2.63 Å
I ×4 at 0.4917 0.3856 0.3486; neighbours 2 Ag at 2.75–2.89 Å, 3 Hg at 3.39–3.66 Å
Volume 113.7 Å³ per formula unit, formation energy -27 kcal/mol

Sm3Y
Space group P6_3/mmc (No. 194), 8 atoms in the conventional cell
Cell: a = 7.236 Å, c = 5.779 Å
Sm ×6 at 0.1669 0.3338 0.2500; neighbours 4 Y at 3.56–3.62 Å, 8 Sm at 3.57–3.62 Å
Y ×2 at 0.3333 0.6667 0.7500; neighbours 12 Sm at 3.56–3.62 Å
Volume 131.0 Å³ per formula unit, formation energy 3 kcal/mol
Same arrangement of atoms: Yb3Y, PmEu3, YbGd3, Eu3Ho

TbMnAl
Space group Imma (No. 74), 12 atoms in the conventional cell
Cell: a = 5.531 Å, b = 5.588 Å, c = 7.723 Å
Tb ×4 at 0.5000 0.7500 0.3769; neighbours 6 Mn at 3.20–3.27 Å, 6 Al at 3.23 Å, 4 Tb at 3.38 Å
Mn ×4 at 0.2500 0.7500 0.7500; neighbours 4 Al at 2.76 Å, 2 Mn at 2.77 Å, 6 Tb at 3.20–3.27 Å
Al ×4 at 0.5000 0.0000 0.0000; neighbours 4 Mn at 2.76 Å, 2 Al at 2.79 Å, 6 Tb at 3.23 Å
Volume 59.7 Å³ per formula unit, formation energy -24 kcal/mol

RbNbO3
Space group C2/m (No. 12), 40 atoms in the conventional cell
Cell: a = 9.591 Å, b = 8.483 Å, c = 8.069 Å, β = 95.82 °
Rb ×4 at 0.1624 0.5000 0.7350; neighbours 9 O at 2.66–3.58 Å
Rb ×4 at 0.0000 0.7676 0.0000; neighbours 6 O at 2.73–3.40 Å
Nb ×4 at 0.2415 0.5000 0.3012; neighbours 6 O at 1.79–2.28 Å
Nb ×4 at 0.0000 0.8093 0.5000; neighbours 6 O at 1.90–2.07 Å
O ×4 at 0.3772 0.5000 0.5502; neighbours 3 Nb at 2.07–2.28 Å, 1 Rb at 2.66 Å
O ×4 at 0.1656 0.5000 0.0886; neighbours 1 Nb at 1.79 Å, 4 Rb at 2.82–3.58 Å
O ×8 at 0.1221 0.8312 0.7157; neighbours 2 Nb at 1.95–2.01 Å, 2 Rb at 2.73–2.84 Å
O ×8 at 0.1119 0.3393 0.3971; neighbours 2 Nb at 1.90–2.05 Å, 3 Rb at 3.04–3.40 Å
Volume 81.6 Å³ per formula unit, formation energy -311 kcal/mol

Rb3Er7S12
Space group Pmn2_1 (No. 31), 44 atoms in the conventional cell
Cell: a = 3.951 Å, b = 11.956 Å, c = 24.762 Å
Rb ×2 at 0.0000 0.5383 0.1293; neighbours 7 S at 3.42–3.50 Å
Rb ×2 at 0.0000 0.9562 0.8626; neighbours 8 S at 3.28–4.18 Å
Rb ×2 at 0.0000 0.8043 0.4739; neighbours 6 S at 3.19–3.78 Å
Er ×2 at 0.0000 0.6543 0.7890; neighbours 6 S at 2.64–2.81 Å
Er ×2 at 0.0000 0.8451 0.2111; neighbours 6 S at 2.65–2.82 Å
Er ×2 at 0.0000 0.3244 0.8177; neighbours 6 S at 2.65–2.82 Å
Er ×2 at 0.0000 0.1814 0.1812; neighbours 6 S at 2.65–2.87 Å
Er ×2 at 0.0000 0.4701 0.4201; neighbours 6 S at 2.63–2.84 Å
Er ×2 at 0.0000 0.0249 0.5831; neighbours 6 S at 2.67–2.80 Å
Er ×2 at 0.5000 0.2433 0.4991; neighbours 6 S at 2.68–2.74 Å
S ×2 at 0.0000 0.3772 0.9230; neighbours 3 Er at 2.68 Å, 2 Rb at 3.19 Å
S ×2 at 0.0000 0.1279 0.0765; neighbours 3 Er at 2.67–2.70 Å, 2 Rb at 3.32 Å
S ×2 at 0.0000 0.5083 0.3067; neighbours 5 Er at 2.81–2.84 Å
S ×2 at 0.0000 0.9900 0.6948; neighbours 5 Er at 2.80–2.87 Å, 1 Rb at 4.18 Å
S ×2 at 0.0000 0.3926 0.5196; neighbours 3 Er at 2.63–2.71 Å, 2 Rb at 3.46 Å
S ×2 at 0.0000 0.0892 0.4797; neighbours 3 Er at 2.67–2.74 Å, 3 Rb at 3.41–3.55 Å
S ×2 at 0.0000 0.3021 0.7113; neighbours 3 Er at 2.65 Å, 2 Rb at 3.42 Å
S ×2 at 0.0000 0.1987 0.2880; neighbours 3 Er at 2.64 Å, 2 Rb at 3.28 Å
S ×2 at 0.0000 0.6692 0.6805; neighbours 3 Er at 2.66–2.69 Å, 2 Rb at 3.42 Å
S ×2 at 0.0000 0.8274 0.3215; neighbours 3 Er at 2.68–2.74 Å, 3 Rb at 3.41–3.78 Å
S ×2 at 0.0000 0.6786 0.8976; neighbours 4 Er at 2.68–2.72 Å, 1 Rb at 3.43 Å
S ×2 at 0.0000 0.8254 0.1025; neighbours 4 Er at 2.69–2.71 Å, 1 Rb at 3.50 Å
Volume 584.8 Å³ per formula unit, formation energy -1153 kcal/mol

Ba3Al3P5
Space group R-3c (No. 167), 198 atoms in the conventional cell
Cell: a = 14.541 Å, c = 28.886 Å
Ba ×36 at 0.4728 0.0222 0.6736; neighbours 7 P at 3.14–3.75 Å, 6 Al at 3.56–4.11 Å, 6 Ba at 4.30–5.28 Å
Ba ×12 at 0.6667 0.3333 0.7316; neighbours 6 P at 3.17–3.60 Å, 3 Al at 3.88 Å, 7 Ba at 4.28–5.28 Å
Ba ×6 at 0.6667 0.3333 0.5833; neighbours 6 P at 3.14 Å, 3 Al at 3.93 Å, 8 Ba at 4.28–4.74 Å
Al ×36 at 0.3644 0.2218 0.7151; neighbours 4 P at 2.32–2.47 Å, 1 Al at 2.98 Å, 5 Ba at 3.68–4.11 Å
Al ×18 at 0.0629 0.6667 0.9167; neighbours 4 P at 2.36–2.44 Å, 2 Al at 2.98 Å, 5 Ba at 3.56–3.93 Å
P ×36 at 0.4657 0.2702 0.6449; neighbours 3 Al at 2.40–2.47 Å, 4 Ba at 3.14–3.75 Å
P ×36 at 0.4404 0.1480 0.7632; neighbours 2 Al at 2.34–2.36 Å, 4 Ba at 3.14–3.34 Å
P ×18 at 0.6996 0.6667 0.9167; neighbours 2 Al at 2.32 Å, 4 Ba at 3.35–3.42 Å
Volume 293.8 Å³ per formula unit, formation energy -281 kcal/mol
Same arrangement of atoms: Ba3Ga3P5